Crystal structures (calculated, machine-learned potential, ±1.5 kcal/mol per atom)

### Cs3BiBr6
Space group Fm-3m (No. 225), 40 atoms in the conventional cell
Cell: a = 12.220 Å
Cs ×8 at 0.7500 0.7500 0.2500; neighbours 12 Br at 4.33 Å
Cs ×4 at 0.0000 0.0000 0.0000; neighbours 6 Br at 3.29 Å
Bi ×4 at 0.0000 0.0000 0.5000; neighbours 6 Br at 2.82 Å
Br ×24 at 0.7306 0.0000 0.0000; neighbours 1 Bi at 2.82 Å, 5 Cs at 3.29–4.33 Å
Volume 456.2 Å³ per formula unit, formation energy -340 kcal/mol
Same arrangement of atoms: Rb3CeF6, Rb3GaI6, Cs3AuBr6, Na3AlF6

### ThRu2Ge2
Space group I4/mmm (No. 139), 10 atoms in the conventional cell
Cell: a = 4.259 Å, c = 9.863 Å
Th ×2 at 0.5000 0.5000 0.0000; neighbours 8 Ru at 3.26 Å, 10 Ge at 3.28–3.64 Å, 4 Th at 4.26 Å
Ge ×4 at 0.0000 0.0000 0.8695; neighbours 4 Ru at 2.43 Å, 1 Ge at 2.57 Å, 5 Th at 3.28–3.64 Å
Ru ×4 at 0.5000 0.0000 0.7500; neighbours 4 Ge at 2.43 Å, 4 Ru at 3.01 Å, 4 Th at 3.26 Å
Volume 89.5 Å³ per formula unit, formation energy -87 kcal/mol

### Mn3VO8
Space group P6_3mc (No. 186), 24 atoms in the conventional cell
Cell: a = 5.655 Å, c = 8.739 Å
Mn ×6 at 0.8314 0.6629 0.7125; neighbours 6 O at 1.88–1.93 Å, 2 Mn at 2.80 Å
V ×2 at 0.6667 0.3333 0.9954; neighbours 6 O at 1.84–2.00 Å
O ×6 at 0.8309 0.6618 0.0978; neighbours 1 V at 1.84 Å, 2 Mn at 1.93 Å
O ×6 at 0.5197 0.4803 0.8373; neighbours 2 Mn at 1.88 Å, 1 V at 2.00 Å
O ×2 at 0.6667 0.3333 0.6001; neighbours 3 Mn at 1.89 Å
O ×2 at 0.0000 0.0000 0.8177; neighbours 3 Mn at 1.89 Å
Volume 121.0 Å³ per formula unit, formation energy -540 kcal/mol
Same arrangement of atoms: CoMn3O8, Mn3TiO8, Mn3FeO8, Mn3CrO8

### Na3CaTa5Si6S3O36
Space group Cc (No. 9), 216 atoms in the conventional cell
Cell: a = 15.102 Å, b = 8.727 Å, c = 22.679 Å, β = 90.21 °
Na ×4 at 0.4108 0.4362 0.4859; neighbours 6 O at 2.34–2.93 Å
Na ×4 at 0.8286 0.5074 0.1635; neighbours 6 O at 2.22–2.74 Å
Na ×4 at 0.1725 0.4052 0.8434; neighbours 6 O at 2.28–3.04 Å
Ca ×4 at 0.8325 0.4912 0.3056; neighbours 6 O at 2.18–2.49 Å
Ta ×4 at 0.5058 0.4994 0.6386; neighbours 6 O at 1.86–2.13 Å
Ta ×4 at 0.5052 0.4985 0.3567; neighbours 6 O at 1.86–2.15 Å
Ta ×4 at 0.8404 0.5028 0.0200; neighbours 6 O at 1.89–2.19 Å
Ta ×4 at 0.1681 0.4945 0.9874; neighbours 6 O at 1.87–2.13 Å
Ta ×4 at 0.1671 0.4856 0.6903; neighbours 6 O at 1.87–2.18 Å
Si ×4 at 0.6440 0.6376 0.7458; neighbours 4 O at 1.56–1.66 Å
Si ×4 at 0.8289 0.2149 0.4102; neighbours 4 O at 1.56–1.65 Å
Si ×4 at 0.9779 0.6381 0.4154; neighbours 4 O at 1.55–1.69 Å
Si ×4 at 0.0264 0.6471 0.0833; neighbours 4 O at 1.59–1.64 Å
Si ×4 at 0.1778 0.2184 0.0913; neighbours 4 O at 1.60–1.63 Å
Si ×4 at 0.3095 0.6614 0.0886; neighbours 4 O at 1.60–1.63 Å
S ×4 at 0.3583 0.6211 0.7468; neighbours 4 O at 1.44–1.49 Å
S ×4 at 0.0089 0.7117 0.7464; neighbours 4 O at 1.44–1.48 Å
S ×4 at 0.6894 0.6506 0.4191; neighbours 4 O at 1.43–1.50 Å
O ×4 at 0.3970 0.5429 0.6959; neighbours 1 S at 1.47 Å, 1 Ta at 2.13 Å
O ×4 at 0.0224 0.8115 0.6953; neighbours 1 S at 1.46 Å, 1 Ta at 2.10 Å
O ×4 at 0.0696 0.1096 0.6950; neighbours 1 Si at 1.63 Å, 1 Ta at 1.86 Å
O ×4 at 0.5919 0.4129 0.3072; neighbours 1 Si at 1.66 Å, 1 Ta at 1.88 Å
O ×4 at 0.0065 0.1976 0.3010; neighbours 1 S at 1.47 Å, 1 Ta at 2.15 Å
O ×4 at 0.4058 0.4263 0.3015; neighbours 1 S at 1.49 Å, 1 Ta at 2.05 Å
O ×4 at 0.7409 0.6223 0.3676; neighbours 1 S at 1.43 Å, 1 Ca at 2.28 Å
O ×4 at 0.7904 0.2780 0.3511; neighbours 1 Si at 1.56 Å, 1 Ca at 2.22 Å, 1 Na at 2.40 Å
O ×4 at 0.9479 0.5609 0.3573; neighbours 1 Si at 1.55 Å, 1 Ca at 2.18 Å
O ×4 at 0.9088 0.3608 0.9717; neighbours 1 Si at 1.65 Å, 1 Ta at 1.95 Å, 1 Na at 2.61 Å
O ×4 at 0.8502 0.6607 0.9630; neighbours 1 Si at 1.65 Å, 1 Ta at 1.90 Å
O ×4 at 0.7219 0.4275 0.9723; neighbours 1 S at 1.47 Å, 1 Ta at 2.19 Å
O ×4 at 0.0961 0.6404 0.0309; neighbours 1 Si at 1.59 Å, 1 Ta at 1.95 Å
O ×4 at 0.1468 0.3321 0.0390; neighbours 1 Si at 1.61 Å, 1 Ta at 1.87 Å
O ×4 at 0.2726 0.5696 0.0324; neighbours 1 Si at 1.60 Å, 1 Ta at 1.99 Å, 1 Na at 2.34 Å
O ×4 at 0.2520 0.3786 0.6471; neighbours 1 Si at 1.63 Å, 1 Ta at 1.87 Å
O ×4 at 0.1883 0.6799 0.6506; neighbours 1 Si at 1.62 Å, 1 Ta at 1.95 Å
O ×4 at 0.0702 0.4254 0.6432; neighbours 1 Si at 1.64 Å, 1 Ta at 1.88 Å
O ×4 at 0.9119 0.8919 0.5964; neighbours 1 Si at 1.62 Å, 1 Ta at 1.95 Å, 1 Na at 2.54 Å
O ×4 at 0.5998 0.4092 0.5981; neighbours 1 Si at 1.63 Å, 1 Ta at 1.87 Å
O ×4 at 0.9931 0.1778 0.5922; neighbours 1 Si at 1.62 Å, 1 Ta at 1.89 Å
O ×4 at 0.5962 0.5950 0.4101; neighbours 1 S at 1.50 Å, 1 Ta at 2.01 Å
O ×4 at 0.9190 0.1101 0.4026; neighbours 1 Si at 1.65 Å, 1 Ta at 1.93 Å, 1 Na at 2.43 Å
O ×4 at 0.9929 0.8284 0.4055; neighbours 1 Si at 1.69 Å, 1 Ta at 1.86 Å, 1 Na at 2.40 Å
O ×4 at 0.7315 0.4513 0.2337; neighbours 1 Si at 1.56 Å, 1 Na at 2.22 Å, 1 Ca at 2.26 Å
O ×4 at 0.9287 0.3753 0.2378; neighbours 1 S at 1.44 Å, 1 Ca at 2.35 Å, 1 Na at 2.54 Å
O ×4 at 0.8610 0.7151 0.2401; neighbours 1 S at 1.44 Å, 1 Ca at 2.49 Å, 1 Na at 2.56 Å
O ×4 at 0.9388 0.5483 0.0689; neighbours 1 Si at 1.61 Å, 1 Ta at 1.89 Å, 1 Na at 2.74 Å
O ×4 at 0.7671 0.6329 0.0727; neighbours 1 Si at 1.60 Å, 1 Ta at 1.99 Å, 1 Na at 2.51 Å
O ×4 at 0.8067 0.3421 0.0768; neighbours 1 Si at 1.60 Å, 1 Ta at 1.97 Å, 1 Na at 2.46 Å
O ×4 at 0.0749 0.4254 0.9362; neighbours 1 Si at 1.63 Å, 1 Ta at 1.92 Å, 1 Na at 2.58 Å
O ×4 at 0.2560 0.4043 0.9376; neighbours 1 Si at 1.64 Å, 1 Ta at 1.92 Å, 2 Na at 2.48–2.93 Å
O ×4 at 0.1841 0.6836 0.9286; neighbours 1 S at 1.47 Å, 1 Ta at 2.13 Å
O ×4 at 0.2668 0.5628 0.7532; neighbours 1 S at 1.48 Å, 1 Ta at 2.18 Å, 1 Na at 2.85 Å
O ×4 at 0.0869 0.6093 0.7508; neighbours 1 S at 1.48 Å, 1 Ta at 2.13 Å, 1 Na at 3.04 Å
O ×4 at 0.1534 0.3256 0.7483; neighbours 1 Si at 1.65 Å, 1 Ta at 1.93 Å, 1 Na at 2.28 Å
Volume 747.2 Å³ per formula unit, formation energy -3369 kcal/mol

### CaZrF6
Space group Fm-3m (No. 225), 32 atoms in the conventional cell
Cell: a = 8.501 Å
Ca ×4 at 0.0000 0.0000 0.0000; neighbours 6 F at 2.25 Å
Zr ×4 at 0.0000 0.0000 0.5000; neighbours 6 F at 2.00 Å
F ×24 at 0.2358 0.5000 0.0000; neighbours 1 Zr at 2.00 Å, 1 Ca at 2.25 Å
Volume 153.6 Å³ per formula unit, formation energy -752 kcal/mol
Same arrangement of atoms: NaSbF6, HfTiF6, MgSnO6, LiVF6

### Cs4KLiFe2F12
Space group R-3m (No. 166), 60 atoms in the conventional cell
Cell: a = 6.288 Å, c = 30.634 Å
Cs ×6 at 0.0000 0.0000 0.2857; neighbours 12 F at 3.13–3.34 Å
Cs ×6 at 0.6667 0.3333 0.1999; neighbours 12 F at 3.17–3.32 Å
K ×3 at 0.6667 0.3333 0.3333; neighbours 6 F at 2.52 Å
Li ×3 at 0.3333 0.6667 0.1667; neighbours 6 F at 2.02 Å
Fe ×6 at 0.3333 0.6667 0.0826; neighbours 6 F at 1.91–1.96 Å
F ×18 at 0.0417 0.5208 0.2852; neighbours 1 Fe at 1.91 Å, 1 K at 2.52 Å, 4 Cs at 3.15–3.34 Å
F ×18 at 0.1943 0.3887 0.2103; neighbours 1 Fe at 1.96 Å, 1 Li at 2.02 Å, 4 Cs at 3.13–3.17 Å
Volume 349.6 Å³ per formula unit, formation energy -1366 kcal/mol
Same arrangement of atoms: Cs4KLiGa2F12


Crystal structure (±0.03 eV/atom)

Pb3SeO5
Space group Cmc2_1 (No. 36), 36 atoms in the conventional cell
Cell: a = 10.456 Å, b = 10.626 Å, c = 5.709 Å
Pb ×4 at 0.5000 0.3818 0.6880; neighbours 5 O at 2.29–2.85 Å
Pb ×8 at 0.7523 0.1133 0.6901; neighbours 5 O at 2.18–2.83 Å
Se ×4 at 0.5000 0.8709 0.6357; neighbours 3 O at 1.69–1.70 Å
O ×8 at 0.8657 0.9969 0.4545; neighbours 4 Pb at 2.18–2.44 Å
O ×4 at 0.5000 0.7197 0.7265; neighbours 1 Se at 1.69 Å, 3 Pb at 2.83 Å
O ×8 at 0.3715 0.9307 0.7818; neighbours 1 Se at 1.70 Å, 2 Pb at 2.39–2.71 Å
Volume 158.6 Å³ per formula unit, formation energy -1.143 eV/atom